# Relaxed crystal structures (calculated, machine-learned potential, ±1.5 kcal/mol per atom)

### Tl2Sb3O9
Space group P-1 (No. 2), 56 atoms in the conventional cell
Cell: a = 9.355 Å, b = 9.360 Å, c = 9.361 Å, α = 87.11 °, β = 87.07 °, γ = 86.90 °
Tl ×2 at 0.0977 0.0999 0.0998; neighbours 6 O at 2.37–2.43 Å
Tl ×2 at 0.3898 0.1204 0.3892; neighbours 6 O at 2.59–3.00 Å
Tl ×2 at 0.3888 0.3899 0.1205; neighbours 6 O at 2.60–2.99 Å
Tl ×2 at 0.1214 0.3897 0.3904; neighbours 6 O at 2.60–3.01 Å
Sb ×2 at 0.7402 0.2325 0.9177; neighbours 6 O at 1.94–2.03 Å
Sb ×2 at 0.2327 0.9188 0.7394; neighbours 6 O at 1.93–2.03 Å
Sb ×2 at 0.5876 0.7619 0.2402; neighbours 6 O at 1.93–2.14 Å
Sb ×2 at 0.2407 0.5879 0.7621; neighbours 6 O at 1.93–2.16 Å
Sb ×2 at 0.9172 0.7387 0.2333; neighbours 6 O at 1.94–2.02 Å
Sb ×2 at 0.7623 0.2403 0.5878; neighbours 6 O at 1.93–2.15 Å
O ×2 at 0.2711 0.5997 0.9684; neighbours 2 Sb at 1.94–1.98 Å, 1 Tl at 2.60 Å
O ×2 at 0.2320 0.9357 0.9552; neighbours 2 Sb at 1.94–2.03 Å, 1 Tl at 2.37 Å
O ×2 at 0.2186 0.9231 0.5312; neighbours 2 Sb at 1.93–1.96 Å, 1 Tl at 2.76 Å
O ×2 at 0.5993 0.9685 0.2708; neighbours 2 Sb at 1.94–1.98 Å, 1 Tl at 2.59 Å
O ×2 at 0.9553 0.2352 0.9347; neighbours 2 Sb at 1.94–2.03 Å, 1 Tl at 2.37 Å
O ×2 at 0.5318 0.2186 0.9230; neighbours 2 Sb at 1.93–1.96 Å, 1 Tl at 2.76 Å
O ×2 at 0.9345 0.9531 0.2353; neighbours 2 Sb at 1.93–2.02 Å, 1 Tl at 2.38 Å
O ×2 at 0.5524 0.2288 0.5975; neighbours 2 Sb at 1.96 Å, 1 Tl at 2.80 Å
O ×2 at 0.5966 0.5518 0.2295; neighbours 2 Sb at 1.95–1.97 Å, 1 Tl at 2.79 Å
O ×2 at 0.9229 0.5302 0.2192; neighbours 2 Sb at 1.93–1.96 Å, 1 Tl at 2.75 Å
O ×2 at 0.9685 0.2726 0.5992; neighbours 2 Sb at 1.94–1.98 Å, 1 Tl at 2.60 Å
O ×2 at 0.2299 0.5978 0.5524; neighbours 2 Sb at 1.96 Å, 1 Tl at 2.79 Å
O ×2 at 0.7502 0.7393 0.3670; neighbours 2 Sb at 1.95–1.97 Å, 2 Tl at 2.81–2.91 Å
O ×2 at 0.0853 0.7675 0.7723; neighbours 2 Sb at 2.03–2.16 Å, 2 Tl at 2.37–3.01 Å
O ×2 at 0.7399 0.3663 0.7509; neighbours 2 Sb at 1.95–1.97 Å, 2 Tl at 2.82–2.91 Å
O ×2 at 0.3658 0.7512 0.7408; neighbours 2 Sb at 1.95–1.97 Å, 2 Tl at 2.83–2.92 Å
O ×2 at 0.7731 0.0862 0.7656; neighbours 2 Sb at 2.03–2.15 Å, 2 Tl at 2.41–3.00 Å
O ×2 at 0.7649 0.7713 0.0873; neighbours 2 Sb at 2.02–2.14 Å, 2 Tl at 2.43–2.99 Å
Volume 204.1 Å³ per formula unit, formation energy -432 kcal/mol

### Sm3Co3Ga
Space group Cmcm (No. 63), 28 atoms in the conventional cell
Cell: a = 4.126 Å, b = 10.106 Å, c = 13.030 Å
Sm ×8 at 0.0000 0.2093 0.3961; neighbours 6 Co at 2.86–2.98 Å, 3 Ga at 3.23–3.25 Å, 8 Sm at 3.48–4.13 Å
Sm ×4 at 0.0000 0.4981 0.2500; neighbours 7 Co at 2.86–3.08 Å, 2 Ga at 3.26 Å, 8 Sm at 3.48–4.13 Å
Ga ×4 at 0.0000 0.5000 0.5000; neighbours 4 Co at 2.51 Å, 8 Sm at 3.23–3.26 Å
Co ×8 at 0.5000 0.4211 0.4088; neighbours 2 Co at 2.39–2.86 Å, 2 Ga at 2.51 Å, 6 Sm at 2.86–3.02 Å
Co ×4 at 0.5000 0.3025 0.2500; neighbours 2 Co at 2.39 Å, 7 Sm at 2.86–3.08 Å
Volume 135.8 Å³ per formula unit, formation energy -50 kcal/mol

### CaAcZn2
Space group Fm-3m (No. 225), 16 atoms in the conventional cell
Cell: a = 7.584 Å
Ca ×4 at 0.0000 0.0000 0.0000; neighbours 8 Zn at 3.28 Å, 6 Ac at 3.79 Å
Ac ×4 at 0.5000 0.5000 0.5000; neighbours 8 Zn at 3.28 Å, 6 Ca at 3.79 Å, 12 Ac at 5.36 Å
Zn ×8 at 0.2500 0.2500 0.2500; neighbours 4 Ac at 3.28 Å, 4 Ca at 3.28 Å
Volume 109.1 Å³ per formula unit, formation energy -22 kcal/mol
Same arrangement of atoms: YbPrPd2

### Fe2Si5
Space group P4/mmm (No. 123), 14 atoms in the conventional cell
Cell: a = 2.673 Å, c = 25.659 Å
Fe ×2 at 0.0000 0.0000 0.1998; neighbours 8 Si at 2.34–2.38 Å, 4 Fe at 2.67 Å
Fe ×2 at 0.0000 0.0000 0.3997; neighbours 8 Si at 2.36 Å, 4 Fe at 2.67 Å
Si ×2 at 0.5000 0.5000 0.1432; neighbours 1 Si at 2.38 Å, 4 Fe at 2.38 Å
Si ×2 at 0.5000 0.5000 0.3446; neighbours 1 Si at 2.33 Å, 4 Fe at 2.36 Å
Si ×2 at 0.5000 0.5000 0.5454; neighbours 1 Si at 2.33 Å, 4 Fe at 2.36 Å
Si ×2 at 0.5000 0.5000 0.7462; neighbours 1 Si at 2.33 Å, 4 Fe at 2.34 Å
Si ×2 at 0.5000 0.5000 0.9495; neighbours 2 Si at 2.38–2.59 Å
Volume 91.7 Å³ per formula unit, formation energy -25 kcal/mol

### BaLa2I8
Space group C2/m (No. 12), 22 atoms in the conventional cell
Cell: a = 9.824 Å, b = 14.378 Å, c = 6.235 Å, β = 104.64 °
Ba ×2 at 0.5000 0.5000 0.0000; neighbours 12 I at 3.49–4.11 Å
La ×4 at 0.0000 0.3183 0.5000; neighbours 8 I at 3.27–3.30 Å
I ×8 at 0.6935 0.6300 0.5845; neighbours 2 La at 3.27 Å, 2 Ba at 4.04–4.11 Å
I ×4 at 0.8790 0.5000 0.1883; neighbours 2 La at 3.29 Å, 1 Ba at 3.61 Å
I ×4 at 0.0000 0.7571 0.0000; neighbours 2 La at 3.30 Å, 1 Ba at 3.49 Å
Volume 426.1 Å³ per formula unit, formation energy -449 kcal/mol

### Sr2MgFeTiO6
Space group P1 (No. 1), 11 atoms in the conventional cell
Cell: a = 5.395 Å, b = 5.461 Å, c = 6.713 Å, α = 66.22 °, β = 81.85 °, γ = 89.60 °
Sr ×1 at 0.5385 0.1589 0.6834; neighbours 7 O at 2.32–3.05 Å
Sr ×1 at 0.4884 0.8618 0.2793; neighbours 7 O at 2.44–2.84 Å
Mg ×1 at 0.9422 0.4491 0.0997; neighbours 5 O at 2.01–2.07 Å
Ti ×1 at 0.4899 0.5170 0.9674; neighbours 6 O at 1.80–2.25 Å
Fe ×1 at 0.0045 0.0082 0.9810; neighbours 4 O at 1.95–1.96 Å
O ×1 at 0.6121 0.3468 0.3008; neighbours 1 Mg at 2.01 Å, 1 Ti at 2.25 Å, 3 Sr at 2.32–2.84 Å
O ×1 at 0.2300 0.2216 0.0617; neighbours 1 Fe at 1.96 Å, 1 Ti at 1.98 Å, 1 Mg at 2.03 Å, 2 Sr at 2.48–2.97 Å
O ×1 at 0.2253 0.7088 0.0712; neighbours 1 Fe at 1.96 Å, 1 Ti at 1.98 Å, 1 Mg at 2.03 Å, 2 Sr at 2.49–3.05 Å
O ×1 at 0.4618 0.6642 0.6798; neighbours 1 Ti at 1.80 Å, 3 Sr at 2.44–2.78 Å
O ×1 at 0.7518 0.7859 0.9405; neighbours 1 Fe at 1.95 Å, 1 Ti at 1.98 Å, 1 Mg at 2.07 Å, 2 Sr at 2.48–2.68 Å
O ×1 at 0.7556 0.2777 0.9351; neighbours 1 Fe at 1.95 Å, 1 Ti at 1.98 Å, 1 Mg at 2.07 Å, 2 Sr at 2.47–2.73 Å
Volume 178.9 Å³ per formula unit, formation energy -691 kcal/mol

### K3LiMn4Mo6O24
Space group R3c (No. 161), 228 atoms in the conventional cell
Cell: a = 14.519 Å, c = 19.795 Å
K ×18 at 0.5873 0.9134 0.1124; neighbours 9 O at 2.74–3.54 Å
Li ×6 at 0.3333 0.6667 0.9145; neighbours 6 O at 2.04–2.07 Å
Mn ×6 at 0.3333 0.6667 0.6714; neighbours 6 O at 2.17–2.20 Å
Mn ×18 at 0.5493 0.8791 0.9162; neighbours 6 O at 2.09–2.19 Å
Mo ×18 at 0.6606 0.1596 0.1923; neighbours 4 O at 1.76–1.77 Å
Mo ×18 at 0.1713 0.9872 0.1400; neighbours 4 O at 1.76 Å
O ×18 at 0.3948 0.9738 0.0307; neighbours 1 Mo at 1.76 Å, 1 Mn at 2.09 Å, 1 K at 2.87 Å
O ×18 at 0.4709 0.7304 0.8598; neighbours 1 Mo at 1.77 Å, 1 Li at 2.04 Å, 1 Mn at 2.18 Å
O ×18 at 0.1204 0.9822 0.0582; neighbours 1 Mo at 1.77 Å, 1 Mn at 2.17 Å, 1 K at 2.85 Å
O ×18 at 0.3111 0.0480 0.1390; neighbours 1 Mo at 1.76 Å, 1 Mn at 2.12 Å, 1 K at 3.11 Å
O ×18 at 0.5353 0.0700 0.1563; neighbours 1 Mo at 1.77 Å, 1 Mn at 2.19 Å, 2 K at 2.86–2.99 Å
O ×18 at 0.6430 0.2012 0.2723; neighbours 1 Mo at 1.76 Å, 1 Mn at 2.20 Å, 2 K at 2.81–3.49 Å
O ×18 at 0.4073 0.8003 0.9757; neighbours 1 Mo at 1.77 Å, 1 Li at 2.07 Å, 1 Mn at 2.14 Å, 1 K at 3.54 Å
O ×18 at 0.7381 0.8809 0.1736; neighbours 1 Mo at 1.77 Å, 1 Mn at 2.16 Å, 1 K at 2.74 Å
Volume 602.3 Å³ per formula unit, formation energy -1891 kcal/mol

### V2MnSi6
Space group C222 (No. 21), 18 atoms in the conventional cell
Cell: a = 4.460 Å, b = 7.807 Å, c = 6.334 Å
Mn ×2 at 0.5000 0.5000 0.5000; neighbours 10 Si at 2.47–2.62 Å, 4 V at 3.07 Å
V ×4 at 0.2500 0.2500 0.1697; neighbours 10 Si at 2.46–2.60 Å, 2 Mn at 3.07 Å, 2 V at 3.10 Å
Si ×4 at 0.0000 0.3352 0.5000; neighbours 2 V at 2.46 Å, 5 Si at 2.46–2.60 Å, 3 Mn at 2.57–2.62 Å
Si ×8 at 0.7469 0.0819 0.1676; neighbours 5 Si at 2.46–2.63 Å, 1 Mn at 2.47 Å, 4 V at 2.51–2.60 Å
Volume 110.3 Å³ per formula unit, formation energy -75 kcal/mol

# Relaxed crystal structures (±1.2 kcal/mol per atom)

CuEr2O4
Space group Cmce (No. 64), 28 atoms in the conventional cell
Cell: a = 11.552 Å, b = 5.435 Å, c = 5.431 Å
Er ×8 at 0.8474 0.0000 0.5000; neighbours 8 O at 2.20–2.89 Å
Cu ×4 at 0.5000 0.0000 0.5000; neighbours 4 O at 1.95 Å
O ×8 at 0.5000 0.2990 0.7016; neighbours 2 Cu at 1.95 Å, 4 Er at 2.35–2.89 Å
O ×8 at 0.7500 0.2406 0.7500; neighbours 4 Er at 2.20–2.26 Å
Volume 85.2 Å³ per formula unit, formation energy -491 kcal/mol

LiFeP4O12
Space group P2_1/c (No. 14), 72 atoms in the conventional cell
Cell: a = 9.448 Å, b = 9.726 Å, c = 10.559 Å, β = 118.22 °
Li ×4 at 0.1213 0.5605 0.1117; neighbours 4 O at 1.88–1.97 Å
Fe ×4 at 0.7672 0.8614 0.0680; neighbours 6 O at 1.91–2.50 Å
P ×4 at 0.7590 0.1851 0.9822; neighbours 4 O at 1.46–1.61 Å
P ×4 at 0.2950 0.1148 0.2561; neighbours 4 O at 1.48–1.61 Å
P ×4 at 0.4819 0.0091 0.8202; neighbours 4 O at 1.48–1.61 Å
P ×4 at 0.1191 0.9037 0.3264; neighbours 4 O at 1.48–1.60 Å
O ×4 at 0.8370 0.2546 0.9088; neighbours 1 P at 1.46 Å, 1 Li at 1.88 Å
O ×4 at 0.7766 0.8180 0.8883; neighbours 1 P at 1.50 Å, 1 Fe at 1.99 Å
O ×4 at 0.5338 0.9524 0.7053; neighbours 2 P at 1.61 Å
O ×4 at 0.5763 0.1510 0.8696; neighbours 2 P at 1.59 Å
O ×4 at 0.6917 0.5388 0.7458; neighbours 1 P at 1.48 Å, 1 Li at 1.95 Å, 1 Fe at 2.50 Å
O ×4 at 0.3160 0.1955 0.3827; neighbours 1 P at 1.48 Å, 1 Fe at 1.97 Å
O ×4 at 0.1916 0.9822 0.2394; neighbours 2 P at 1.58 Å
O ×4 at 0.4549 0.4057 0.5605; neighbours 1 P at 1.50 Å, 1 Fe at 1.93 Å
O ×4 at 0.2591 0.7951 0.4129; neighbours 2 P at 1.60 Å
O ×4 at 0.9096 0.4983 0.0787; neighbours 1 P at 1.48 Å, 2 Li at 1.96–1.97 Å
O ×4 at 0.8298 0.0558 0.0665; neighbours 1 P at 1.50 Å, 1 Fe at 1.98 Å
O ×4 at 0.0235 0.3229 0.2790; neighbours 1 P at 1.50 Å, 1 Fe at 1.91 Å
Volume 213.7 Å³ per formula unit, formation energy -978 kcal/mol

CaMgS2
Space group R-3m (No. 166), 12 atoms in the conventional cell
Cell: a = 3.836 Å, c = 18.770 Å
Ca ×3 at 0.3333 0.6667 0.6667; neighbours 6 S at 2.79 Å
Mg ×3 at 0.6667 0.3333 0.8333; neighbours 6 S at 2.64 Å
S ×6 at 0.0000 0.0000 0.7571; neighbours 3 Mg at 2.64 Å, 3 Ca at 2.79 Å
Volume 79.7 Å³ per formula unit, formation energy -191 kcal/mol

Dy4Pt
Space group I4_1/amd (No. 141), 20 atoms in the conventional cell, origin choice 2
Cell: a = 8.653 Å, c = 7.778 Å
Dy ×16 at 0.8049 0.7500 0.9649; neighbours 2 Pt at 2.73–3.14 Å, 13 Dy at 3.38–4.53 Å
Pt ×4 at 0.5000 0.2500 0.1250; neighbours 8 Dy at 2.73–3.14 Å
Volume 145.6 Å³ per formula unit, formation energy -50 kcal/mol